## Relaxed crystal structures (computed, ±3 kJ/mol per atom)

Ga11NO15
Space group P1 (No. 1), 27 atoms in the conventional cell
Cell: a = 5.776 Å, b = 5.866 Å, c = 8.148 Å, α = 89.83 °, β = 88.26 °, γ = 89.79 °
Ga ×1 at 0.9996 0.2555 0.1302; neighbours 4 O at 1.82–1.91 Å
Ga ×1 at 0.9783 0.4945 0.5142; neighbours 6 O at 1.87–2.08 Å
Ga ×1 at 0.4781 0.7512 0.6331; neighbours 4 O at 1.82–1.91 Å
Ga ×1 at 0.7438 0.7571 0.2508; neighbours 1 N at 1.91 Å, 5 O at 2.00–2.03 Å
Ga ×1 at 0.9777 0.0074 0.5150; neighbours 6 O at 1.88–2.09 Å
Ga ×1 at 0.5240 0.0091 0.9952; neighbours 5 O at 1.91–2.16 Å, 1 N at 1.97 Å
Ga ×1 at 0.2510 0.2483 0.7505; neighbours 6 O at 1.96–2.01 Å
Ga ×1 at 0.5209 0.4966 0.9853; neighbours 6 O at 1.89–2.08 Å
Ga ×1 at 0.0203 0.7452 0.8675; neighbours 4 O at 1.82–1.88 Å
Ga ×1 at 0.2555 0.7580 0.2498; neighbours 1 N at 1.91 Å, 5 O at 1.97–2.02 Å
Ga ×1 at 0.5006 0.2393 0.3652; neighbours 3 O at 1.85–1.91 Å, 1 N at 1.87 Å
N ×1 at 0.4998 0.9772 0.2354; neighbours 4 Ga at 1.87–1.97 Å
O ×1 at 0.9992 0.5257 0.2605; neighbours 4 Ga at 1.91–2.08 Å
O ×1 at 0.7553 0.7506 0.4988; neighbours 4 Ga at 1.91–2.02 Å
O ×1 at 0.9998 0.9850 0.2592; neighbours 4 Ga at 1.90–2.09 Å
O ×1 at 0.0182 0.0051 0.7431; neighbours 3 Ga at 1.83–1.97 Å
O ×1 at 0.4836 0.0053 0.7630; neighbours 3 Ga at 1.83–1.96 Å
O ×1 at 0.7663 0.2521 0.4858; neighbours 3 Ga at 1.85–1.90 Å
O ×1 at 0.2678 0.2541 0.9951; neighbours 4 Ga at 1.87–2.06 Å
O ×1 at 0.7408 0.2569 0.0086; neighbours 3 Ga at 1.82–1.93 Å
O ×1 at 0.4838 0.4911 0.7556; neighbours 3 Ga at 1.82–1.96 Å
O ×1 at 0.4998 0.5132 0.2408; neighbours 4 Ga at 1.90–2.08 Å
O ×1 at 0.0164 0.4893 0.7416; neighbours 3 Ga at 1.82–1.96 Å
O ×1 at 0.2706 0.7391 0.0078; neighbours 4 Ga at 1.87–2.16 Å
O ×1 at 0.7488 0.7446 0.0012; neighbours 4 Ga at 1.88–2.03 Å
O ×1 at 0.2212 0.7488 0.4923; neighbours 4 Ga at 1.90–2.07 Å
O ×1 at 0.2289 0.2497 0.5044; neighbours 4 Ga at 1.91–2.04 Å
Volume 275.9 Å³ per formula unit, formation energy -5505 kJ/mol

---

GaPNO5
Space group P2_1/m (No. 11), 16 atoms in the conventional cell
Cell: a = 4.633 Å, b = 6.158 Å, c = 6.280 Å, β = 99.43 °
Ga ×2 at 0.5000 0.5000 0.5000; neighbours 6 O at 1.88–2.05 Å
P ×2 at 0.9230 0.7500 0.2592; neighbours 4 O at 1.50–1.60 Å
N ×2 at 0.3615 0.2500 0.1089; neighbours 2 O at 1.36–1.41 Å
O ×2 at 0.2535 0.7500 0.3509; neighbours 1 P at 1.55 Å, 2 Ga at 2.05 Å
O ×4 at 0.7767 0.5451 0.3167; neighbours 1 P at 1.50 Å, 1 Ga at 1.88 Å
O ×2 at 0.9283 0.7500 0.0044; neighbours 1 N at 1.41 Å, 1 P at 1.60 Å
O ×2 at 0.3258 0.2500 0.3188; neighbours 1 N at 1.36 Å, 2 Ga at 2.00 Å
Volume 88.4 Å³ per formula unit, formation energy -1163 kJ/mol